## Crystal structures (computed, from a machine-learned potential, ±0.05 eV/atom)

### Li4Mn3VP4O16
Space group Pm (No. 6), 28 atoms in the conventional cell
Cell: a = 4.698 Å, b = 6.043 Å, c = 10.362 Å, β = 90.02 °
Li ×2 at 0.9979 0.7518 0.9994; neighbours 6 O at 2.08–2.23 Å
Li ×2 at 0.4991 0.2517 0.4981; neighbours 6 O at 2.08–2.19 Å
Mn ×1 at 0.9716 0.0000 0.7188; neighbours 6 O at 2.12–2.26 Å
Mn ×1 at 0.5274 0.0000 0.2217; neighbours 6 O at 2.12–2.25 Å
Mn ×1 at 0.4729 0.5000 0.7790; neighbours 6 O at 2.12–2.25 Å
V ×1 at 0.0220 0.5000 0.2760; neighbours 6 O at 2.12–2.18 Å
P ×1 at 0.9107 0.5000 0.5889; neighbours 4 O at 1.52–1.55 Å
P ×1 at 0.5906 0.5000 0.0933; neighbours 4 O at 1.52–1.56 Å
P ×1 at 0.4095 0.0000 0.9095; neighbours 4 O at 1.52–1.55 Å
P ×1 at 0.0906 0.0000 0.4094; neighbours 4 O at 1.52–1.55 Å
O ×1 at 0.7890 0.5000 0.4512; neighbours 1 P at 1.54 Å, 2 Li at 2.08 Å, 1 V at 2.12 Å
O ×2 at 0.7764 0.7016 0.6591; neighbours 1 P at 1.55 Å, 2 Mn at 2.12–2.25 Å, 1 Li at 2.13 Å
O ×1 at 0.7674 0.0000 0.4058; neighbours 1 P at 1.52 Å, 2 Li at 2.19 Å, 1 Mn at 2.22 Å
O ×1 at 0.7330 0.0000 0.9057; neighbours 1 P at 1.52 Å, 2 Li at 2.18 Å, 1 Mn at 2.24 Å
O ×2 at 0.7274 0.7016 0.1632; neighbours 1 P at 1.56 Å, 1 Mn at 2.12 Å, 1 Li at 2.14 Å, 1 V at 2.18 Å
O ×1 at 0.7109 0.5000 0.9557; neighbours 1 P at 1.53 Å, 2 Li at 2.08 Å, 1 Mn at 2.14 Å
O ×1 at 0.2872 0.0000 0.0470; neighbours 1 P at 1.54 Å, 2 Li at 2.08 Å, 1 Mn at 2.13 Å
O ×2 at 0.2762 0.2023 0.8399; neighbours 1 P at 1.55 Å, 2 Mn at 2.12–2.26 Å, 1 Li at 2.13 Å
O ×1 at 0.2675 0.5000 0.0981; neighbours 1 P at 1.52 Å, 1 V at 2.18 Å, 2 Li at 2.23 Å
O ×1 at 0.2338 0.5000 0.5939; neighbours 1 P at 1.52 Å, 2 Li at 2.19 Å, 1 Mn at 2.22 Å
O ×2 at 0.2234 0.2030 0.3399; neighbours 1 P at 1.55 Å, 1 Li at 2.11 Å, 1 V at 2.13 Å, 1 Mn at 2.25 Å
O ×1 at 0.2150 0.0000 0.5466; neighbours 1 P at 1.54 Å, 2 Li at 2.08 Å, 1 Mn at 2.12 Å
Volume 294.2 Å³ per formula unit, formation energy -2.584 eV/atom

---

### BaY2F8
Space group C2/m (No. 12), 22 atoms in the conventional cell
Cell: a = 6.942 Å, b = 10.448 Å, c = 4.243 Å, β = 99.79 °
Ba ×2 at 0.0000 0.0000 0.5000; neighbours 12 F at 2.70–2.91 Å
Y ×4 at 0.5000 0.1761 0.0000; neighbours 8 F at 2.23–2.31 Å
F ×8 at 0.8128 0.1398 0.9363; neighbours 2 Y at 2.27–2.31 Å, 2 Ba at 2.84–2.91 Å
F ×4 at 0.6092 0.0000 0.2785; neighbours 2 Y at 2.25 Å, 1 Ba at 2.72 Å
F ×4 at 0.5000 0.7584 0.5000; neighbours 2 Y at 2.23 Å, 1 Ba at 2.70 Å
Volume 151.6 Å³ per formula unit, formation energy -4.439 eV/atom

---

### Ni2P2O7
Space group C2/m (No. 12), 22 atoms in the conventional cell
Cell: a = 6.400 Å, b = 8.202 Å, c = 4.444 Å, β = 102.78 °
Ni ×4 at 0.0000 0.6870 0.0000; neighbours 6 O at 2.02–2.19 Å
P ×4 at 0.2791 0.5000 0.5921; neighbours 4 O at 1.52–1.56 Å
O ×2 at 0.5000 0.5000 0.5000; neighbours 2 P at 1.56 Å
O ×4 at 0.1199 0.5000 0.2825; neighbours 1 P at 1.52 Å, 2 Ni at 2.02 Å
O ×8 at 0.7301 0.3455 0.2227; neighbours 1 P at 1.52 Å, 2 Ni at 2.05–2.19 Å
Volume 113.7 Å³ per formula unit, formation energy -2.129 eV/atom

---

### LiBaRu5O11
Space group P6_3mc (No. 186), 36 atoms in the conventional cell
Cell: a = 5.723 Å, c = 13.871 Å
Ba ×2 at 0.6667 0.3333 0.2417; neighbours 12 O at 2.83–2.87 Å
Li ×2 at 0.6667 0.3333 0.7839; neighbours 4 O at 1.85–2.07 Å
Ru ×6 at 0.9723 0.4861 0.5018; neighbours 6 O at 1.98–2.02 Å, 2 Ru at 2.62 Å
Ru ×2 at 0.0000 0.0000 0.6559; neighbours 6 O at 1.98 Å, 1 Ru at 2.50 Å
Ru ×2 at 0.0000 0.0000 0.3363; neighbours 6 O at 1.96–1.99 Å, 1 Ru at 2.50 Å
O ×6 at 0.3080 0.1540 0.7471; neighbours 1 Li at 1.85 Å, 2 Ru at 1.96–1.98 Å, 2 Ba at 2.87 Å
O ×6 at 0.3341 0.1671 0.0759; neighbours 3 Ru at 1.99 Å, 1 Ba at 2.83 Å
O ×6 at 0.6548 0.8274 0.9102; neighbours 3 Ru at 1.99 Å, 1 Ba at 2.83 Å
O ×2 at 0.6667 0.3333 0.5938; neighbours 3 Ru at 1.98 Å
O ×2 at 0.3333 0.6667 0.4335; neighbours 3 Ru at 2.02 Å, 1 Li at 2.07 Å
Volume 196.7 Å³ per formula unit, formation energy -1.414 eV/atom

---

### CaPd3C
Space group Pm-3m (No. 221), 5 atoms in the conventional cell
Cell: a = 4.221 Å
Ca ×1 at 0.0000 0.0000 0.0000; neighbours 12 Pd at 2.98 Å, 6 Ca at 4.22 Å
Pd ×3 at 0.0000 0.5000 0.5000; neighbours 2 C at 2.11 Å, 8 Pd at 2.98 Å, 4 Ca at 2.98 Å
C ×1 at 0.5000 0.5000 0.5000; neighbours 6 Pd at 2.11 Å
Volume 75.2 Å³ per formula unit, formation energy -0.181 eV/atom
Same arrangement of atoms: LuRu3C, PuRu3C, YPt3C, ErRu3C

---

### TiH8P4N2O13
Space group P-1 (No. 2), 56 atoms in the conventional cell
Cell: a = 5.049 Å, b = 7.916 Å, c = 14.879 Å, α = 83.62 °, β = 83.64 °, γ = 80.74 °
Ti ×2 at 0.9586 0.0596 0.7597; neighbours 6 O at 1.90–1.96 Å
P ×2 at 0.5315 0.9050 0.6567; neighbours 4 O at 1.48–1.63 Å
P ×2 at 0.1760 0.3274 0.2119; neighbours 4 O at 1.46–1.60 Å
P ×2 at 0.6086 0.7775 0.1443; neighbours 4 O at 1.48–1.61 Å
P ×2 at 0.8151 0.5874 0.3103; neighbours 4 O at 1.46–1.59 Å
H ×2 at 0.0599 0.6835 0.0111; neighbours 1 N at 1.03 Å
H ×2 at 0.6035 0.3113 0.0020; neighbours 1 N at 1.03 Å
H ×2 at 0.7338 0.4586 0.0486; neighbours 1 N at 1.03 Å
H ×2 at 0.9934 0.7847 0.5194; neighbours 1 N at 1.03 Å
H ×2 at 0.2425 0.6146 0.5246; neighbours 1 N at 1.03 Å
H ×2 at 0.7934 0.2530 0.0900; neighbours 1 N at 1.02 Å
H ×2 at 0.3258 0.8083 0.5104; neighbours 1 N at 1.03 Å
H ×2 at 0.2007 0.7350 0.4261; neighbours 1 N at 1.02 Å
N ×2 at 0.2338 0.6664 0.9677; neighbours 4 H at 1.02 Å
N ×2 at 0.1868 0.7372 0.4947; neighbours 4 H at 1.02 Å
O ×2 at 0.9784 0.2899 0.7018; neighbours 1 P at 1.52 Å, 1 Ti at 1.94 Å
O ×2 at 0.7695 0.0310 0.3341; neighbours 1 P at 1.52 Å, 1 Ti at 1.96 Å
O ×2 at 0.6342 0.6315 0.2284; neighbours 2 P at 1.58–1.61 Å
O ×2 at 0.3625 0.1583 0.4318; neighbours 1 P at 1.48 Å
O ×2 at 0.2319 0.4565 0.1374; neighbours 1 P at 1.46 Å
O ×2 at 0.4350 0.2500 0.2620; neighbours 2 P at 1.58–1.63 Å
O ×2 at 0.0270 0.5984 0.7067; neighbours 2 P at 1.59 Å
O ×2 at 0.0553 0.1750 0.1881; neighbours 1 P at 1.53 Å, 1 Ti at 1.94 Å
O ×2 at 0.7052 0.6972 0.0588; neighbours 1 P at 1.48 Å
O ×2 at 0.7708 0.9147 0.1646; neighbours 1 P at 1.53 Å, 1 Ti at 1.91 Å
O ×2 at 0.6849 0.0414 0.6846; neighbours 1 P at 1.54 Å, 1 Ti at 1.90 Å
O ×2 at 0.3108 0.8515 0.1483; neighbours 1 P at 1.52 Å, 1 Ti at 1.93 Å
O ×2 at 0.6557 0.5735 0.3985; neighbours 1 P at 1.46 Å
Volume 290.3 Å³ per formula unit, formation energy -1.856 eV/atom

---

### PbBi4S7
Space group Cm (No. 8), 24 atoms in the conventional cell
Cell: a = 13.299 Å, b = 3.982 Å, c = 11.977 Å, β = 105.33 °
Bi ×2 at 0.6287 0.5000 0.9303; neighbours 6 S at 2.70–2.95 Å
Bi ×2 at 0.8858 0.0000 0.0662; neighbours 6 S at 2.74–2.86 Å
Bi ×2 at 0.9964 0.0000 0.5069; neighbours 6 S at 2.71–2.86 Å
Bi ×2 at 0.8047 0.5000 0.6597; neighbours 7 S at 2.66–3.33 Å
Pb ×2 at 0.6603 0.0000 0.2915; neighbours 8 S at 2.77–3.35 Å
S ×2 at 0.7361 0.0000 0.8504; neighbours 5 Bi at 2.76–3.33 Å
S ×2 at 0.7729 0.5000 0.1368; neighbours 3 Bi at 2.70–2.76 Å, 2 Pb at 3.33 Å
S ×2 at 0.9496 0.0000 0.7231; neighbours 4 Bi at 2.73–2.95 Å
S ×2 at 0.5148 0.5000 0.2867; neighbours 2 Bi at 2.71–2.74 Å, 2 Pb at 2.77 Å
S ×2 at 0.6557 0.0000 0.5375; neighbours 4 Bi at 2.86–2.92 Å, 1 Pb at 2.96 Å
S ×2 at 0.8448 0.5000 0.4539; neighbours 3 Bi at 2.66–2.78 Å, 2 Pb at 3.35 Å
S ×2 at 0.5294 0.0000 0.0327; neighbours 4 Bi at 2.84–2.86 Å, 1 Pb at 3.13 Å
Volume 305.9 Å³ per formula unit, formation energy -0.309 eV/atom

---

### YbIr2
Space group Fd-3m (No. 227), 24 atoms in the conventional cell, origin choice 2
Cell: a = 7.458 Å
Yb ×8 at 0.3750 0.8750 0.3750; neighbours 12 Ir at 3.09 Å, 4 Yb at 3.23 Å
Ir ×16 at 0.5000 0.7500 0.7500; neighbours 6 Ir at 2.64 Å, 6 Yb at 3.09 Å
Volume 51.9 Å³ per formula unit, formation energy -0.573 eV/atom
Same arrangement of atoms: EuPt2, Mg2Ce, CrNi2, GdNi2